## Relaxed crystal structures (calculated, from a machine-learned potential, ±5 kJ/mol per atom)

### BeRh2Si
Space group Fm-3m (No. 225), 16 atoms in the conventional cell
Cell: a = 5.673 Å
Be ×4 at 0.5000 0.5000 0.5000
Si ×4 at 0.0000 0.0000 0.0000
Rh ×8 at 0.7500 0.7500 0.2500
Volume 45.6 Å³ per formula unit, formation energy −319 kJ/mol
Same arrangement of atoms: LiTm2In, LiY2Os, Ho2ZnTl, Dy2PtCu

### NbVO4
Space group I4_1/a (No. 88), 24 atoms in the conventional cell, origin choice 2
Cell: a = 4.845 Å, c = 10.094 Å
Nb ×4 at 0.5000 0.7500 0.6250
V ×4 at 0.5000 0.2500 0.8750
O ×16 at 0.2614 0.9993 0.7198
Volume 59.2 Å³ per formula unit, formation energy −1543 kJ/mol
Same arrangement of atoms: TbHfO4